# Relaxed crystal structures (computed, ±0.04 eV/atom)

Rb5Tm3I12
Space group P-62m (No. 189), 20 atoms in the conventional cell
Cell: a = 14.638 Å, c = 4.626 Å
Rb ×2 at 0.3333 0.6667 0.5000; neighbours 9 I at 3.64–4.25 Å
Rb ×3 at 0.7166 0.0000 0.5000; neighbours 7 I at 3.59–3.64 Å
Tm ×3 at 0.3278 0.0000 0.0000; neighbours 6 I at 3.05–3.14 Å
I ×3 at 0.1823 0.0000 0.5000; neighbours 2 Tm at 3.14 Å, 2 Rb at 3.64 Å
I ×3 at 0.4679 0.0000 0.5000; neighbours 2 Tm at 3.09 Å, 3 Rb at 3.64–4.25 Å
I ×6 at 0.2410 0.4460 0.0000; neighbours 1 Tm at 3.05 Å, 4 Rb at 3.59–3.64 Å
Volume 858.5 Å³ per formula unit, formation energy −1.685 eV/atom
Same arrangement of atoms: K5Tm3I12, Rb5Tm3Br12, Eu5Zr3S12, K5Dy3I12

Rb2UI5
Space group Pnma (No. 62), 32 atoms in the conventional cell
Cell: a = 14.379 Å, b = 9.987 Å, c = 9.094 Å
Rb ×8 at 0.6707 0.4924 0.5716; neighbours 9 I at 3.61–4.20 Å
U ×4 at 0.9944 0.7500 0.5779; neighbours 7 I at 3.15–3.25 Å
I ×4 at 0.7085 0.7500 0.8467; neighbours 1 U at 3.15 Å, 4 Rb at 3.61–3.63 Å
I ×4 at 0.8124 0.7500 0.3839; neighbours 1 U at 3.16 Å, 4 Rb at 3.70–3.74 Å
I ×4 at 0.9936 0.7500 0.9297; neighbours 1 U at 3.20 Å, 4 Rb at 3.62 Å
I ×8 at 0.9288 0.0463 0.6737; neighbours 2 U at 3.23–3.25 Å, 3 Rb at 3.84–4.20 Å
Volume 326.5 Å³ per formula unit, formation energy −1.526 eV/atom

RbVI3
Space group P6_3cm (No. 185), 30 atoms in the conventional cell
Cell: a = 13.651 Å, c = 6.848 Å
Rb ×6 at 0.6623 0.0000 0.3042; neighbours 11 I at 3.65–4.43 Å
V ×4 at 0.6667 0.3333 0.6103; neighbours 6 I at 2.83 Å
V ×2 at 0.0000 0.0000 0.4636; neighbours 6 I at 2.83 Å
I ×6 at 0.8345 0.8345 0.2122; neighbours 2 V at 2.83 Å, 3 Rb at 3.65–4.04 Å
I ×12 at 0.3311 0.8311 0.3611; neighbours 2 V at 2.83 Å, 4 Rb at 3.78–4.43 Å
Volume 184.2 Å³ per formula unit, formation energy −1.130 eV/atom
Same arrangement of atoms: KNiCl3

Rb2ZnI3
Space group P2_1/m (No. 11), 12 atoms in the conventional cell
Cell: a = 6.787 Å, b = 8.084 Å, c = 10.064 Å, β = 104.12 °
Rb ×2 at 0.6570 0.7500 0.9574; neighbours 8 I at 3.49–4.18 Å
Rb ×2 at 0.2105 0.7500 0.3965; neighbours 7 I at 3.52–4.28 Å
Zn ×2 at 0.9421 0.2500 0.2408; neighbours 3 I at 2.72–2.78 Å
I ×2 at 0.8133 0.2500 0.9565; neighbours 1 Zn at 2.78 Å, 5 Rb at 3.49–4.18 Å
I ×4 at 0.2808 0.0068 0.6991; neighbours 1 Zn at 2.72 Å, 5 Rb at 3.62–4.28 Å
Volume 267.7 Å³ per formula unit, formation energy −1.051 eV/atom

RhI3
Space group C2/m (No. 12), 16 atoms in the conventional cell
Cell: a = 6.741 Å, b = 11.671 Å, c = 6.761 Å, β = 108.21 °
Rh ×4 at 0.5000 0.6666 0.0000; neighbours 6 I at 2.65 Å
I ×8 at 0.7481 0.8243 0.2324; neighbours 2 Rh at 2.65 Å
I ×4 at 0.2214 0.0000 0.2357; neighbours 2 Rh at 2.66 Å
Volume 126.3 Å³ per formula unit, formation energy −0.334 eV/atom

RhTe6I3
Space group R-3c (No. 167), 60 atoms in the conventional cell
Cell: a = 15.166 Å, c = 9.925 Å
Te ×36 at 0.7352 0.4987 0.9279; neighbours 1 Rh at 2.67 Å, 1 I at 3.07 Å
Rh ×6 at 0.0000 0.0000 0.7500; neighbours 6 Te at 2.67 Å
I ×18 at 0.9369 0.6036 0.0833; neighbours 2 Te at 3.07 Å
Volume 329.5 Å³ per formula unit, formation energy −0.216 eV/atom
Same arrangement of atoms: IrTe6Cl3, RhTe6Cl3, RhTe6Br3, IrTe6I3

RuTe7I6
Space group P-1 (No. 2), 28 atoms in the conventional cell
Cell: a = 9.865 Å, b = 10.117 Å, c = 11.298 Å, α = 101.78 °, β = 103.75 °, γ = 111.02 °
Te ×2 at 0.9162 0.0123 0.6993; neighbours 1 Ru at 2.65 Å, 2 Te at 2.80 Å
Te ×2 at 0.1768 0.2761 0.8597; neighbours 3 Te at 2.79–3.03 Å
Te ×2 at 0.7405 0.1152 0.8219; neighbours 3 Te at 2.80–2.97 Å
Te ×2 at 0.0133 0.3289 0.0200; neighbours 1 Ru at 2.60 Å, 2 Te at 2.79–2.81 Å
Te ×2 at 0.2036 0.0728 0.0185; neighbours 2 Ru at 2.71 Å, 2 Te at 2.97–3.03 Å
Te ×2 at 0.7072 0.6119 0.6690; neighbours 1 Ru at 2.60 Å, 4 I at 2.91–3.11 Å
Te ×2 at 0.1038 0.7488 0.7064; neighbours 1 Ru at 2.60 Å, 4 I at 2.86–3.24 Å
Ru ×2 at 0.9521 0.8377 0.8380; neighbours 6 Te at 2.60–2.72 Å
I ×2 at 0.5115 0.7642 0.6135; neighbours 1 Te at 2.91 Å
I ×2 at 0.8180 0.6686 0.4510; neighbours 2 Te at 3.00–3.24 Å
I ×2 at 0.8835 0.4117 0.6696; neighbours 2 Te at 3.11–3.19 Å
I ×2 at 0.5761 0.4726 0.8488; neighbours 1 Te at 2.98 Å
I ×2 at 0.2956 0.0251 0.6848; neighbours 1 Te at 2.86 Å
I ×2 at 0.3384 0.7453 0.9085; neighbours 1 Te at 2.86 Å
Volume 484.5 Å³ per formula unit, formation energy −0.144 eV/atom

Y3RuI3
Space group P2_1/m (No. 11), 14 atoms in the conventional cell
Cell: a = 8.664 Å, b = 4.154 Å, c = 12.083 Å, β = 94.48 °
Y ×2 at 0.8626 0.2500 0.1306; neighbours 3 I at 3.21–3.27 Å
Y ×2 at 0.8969 0.2500 0.6775; neighbours 5 I at 3.09–3.40 Å
Y ×2 at 0.7382 0.7500 0.8922; neighbours 4 I at 3.23–3.39 Å
Ru ×2 at 0.9479 0.2500 0.9068; neighbours 2 Ru at 3.14 Å
I ×2 at 0.6360 0.7500 0.6292; neighbours 3 Y at 3.09–3.23 Å
I ×2 at 0.8524 0.2500 0.3958; neighbours 4 Y at 3.18–3.40 Å
I ×2 at 0.5713 0.7500 0.1358; neighbours 5 Y at 3.27–3.39 Å
Volume 216.8 Å³ per formula unit, formation energy −1.111 eV/atom


# Relaxed crystal structures (±0.03 eV/atom)

### Y4RuI5
Space group P4_2/nnm (No. 134), 80 atoms in the conventional cell, origin choice 2
Cell: a = 12.117 Å, c = 17.914 Å
Y ×8 at 0.1377 0.8623 0.9706; neighbours 5 I at 3.09–3.42 Å
Y ×8 at 0.6246 0.3754 0.3370; neighbours 3 I at 3.19–3.31 Å
Y ×16 at 0.9270 0.8652 0.8252; neighbours 5 I at 3.11–3.39 Å
Ru ×8 at 0.1471 0.8529 0.8195; neighbours 3 Ru at 3.53 Å
I ×16 at 0.8517 0.6194 0.8405; neighbours 4 Y at 3.11–3.39 Å
I ×8 at 0.8831 0.1169 0.8395; neighbours 3 Y at 3.11–3.42 Å
I ×8 at 0.6163 0.3837 0.5146; neighbours 3 Y at 3.09–3.19 Å
I ×8 at 0.8768 0.8768 0.0000; neighbours 4 Y at 3.19–3.21 Å
Volume 328.8 Å³ per formula unit, formation energy -1.243 eV/atom

---

### SbSI
Space group P2_1/m (No. 11), 12 atoms in the conventional cell
Cell: a = 9.420 Å, b = 4.030 Å, c = 9.973 Å, β = 90.16 °
Sb ×2 at 0.0831 0.7500 0.8613; neighbours 3 S at 2.48–2.68 Å, 2 I at 3.08 Å
Sb ×2 at 0.4168 0.7500 0.3606; neighbours 3 S at 2.48–2.68 Å, 2 I at 3.08 Å
S ×2 at 0.8478 0.7500 0.9733; neighbours 3 Sb at 2.48–2.68 Å
S ×2 at 0.6520 0.7500 0.4740; neighbours 3 Sb at 2.48–2.68 Å
I ×2 at 0.0516 0.7500 0.3353; neighbours 2 Sb at 3.08 Å
I ×2 at 0.4479 0.7500 0.8347; neighbours 2 Sb at 3.08 Å
Volume 94.7 Å³ per formula unit, formation energy -0.315 eV/atom

---

### SbSI
Space group Pnma (No. 62), 12 atoms in the conventional cell
Cell: a = 8.474 Å, b = 4.046 Å, c = 10.055 Å
Sb ×4 at 0.1225 0.2500 0.8761; neighbours 3 S at 2.48–2.67 Å, 2 I at 3.10 Å
S ×4 at 0.3447 0.2500 0.5478; neighbours 3 Sb at 2.48–2.67 Å
I ×4 at 0.5093 0.2500 0.1713; neighbours 2 Sb at 3.10 Å
Volume 86.2 Å³ per formula unit, formation energy -0.357 eV/atom

---

### SbS24I3
Space group R3m (No. 160), 84 atoms in the conventional cell
Cell: a = 24.581 Å, c = 4.329 Å
Sb ×3 at 0.6667 0.3333 0.6608; neighbours 3 I at 2.76 Å
S ×9 at 0.5337 0.0675 0.0472; neighbours 2 S at 2.06 Å
S ×18 at 0.2507 0.3679 0.6174; neighbours 2 S at 2.06 Å
S ×18 at 0.2420 0.2920 0.3745; neighbours 2 S at 2.06 Å
S ×18 at 0.1739 0.2121 0.5930; neighbours 2 S at 2.06 Å
S ×9 at 0.4241 0.8482 0.0223; neighbours 2 S at 2.06 Å
I ×9 at 0.6110 0.2220 0.3341; neighbours 1 Sb at 2.76 Å
Volume 755.0 Å³ per formula unit, formation energy -0.050 eV/atom

---

### SbSI
Space group Pna2_1 (No. 33), 12 atoms in the conventional cell
Cell: a = 8.473 Å, b = 10.057 Å, c = 4.049 Å
Sb ×4 at 0.1224 0.8761 0.2758; neighbours 3 S at 2.47–2.70 Å, 2 I at 3.07–3.12 Å
S ×4 at 0.8447 0.9523 0.2683; neighbours 3 Sb at 2.47–2.70 Å
I ×4 at 0.5093 0.1713 0.2654; neighbours 2 Sb at 3.07–3.12 Å
Volume 86.2 Å³ per formula unit, formation energy -0.357 eV/atom

---

### Sn2SbS2I3
Space group Cmc2_1 (No. 36), 32 atoms in the conventional cell
Cell: a = 4.232 Å, b = 14.199 Å, c = 16.524 Å
Sn ×4 at 0.5000 0.1031 0.5095; neighbours 3 S at 2.57–2.86 Å, 2 I at 3.10 Å
Sn ×4 at 0.0000 0.3437 0.4731; neighbours 3 S at 2.64–2.67 Å, 5 I at 3.59–3.77 Å
Sb ×4 at 0.0000 0.2820 0.7160; neighbours 1 S at 2.43 Å, 4 I at 3.01–3.11 Å
S ×4 at 0.0000 0.2088 0.5830; neighbours 1 Sb at 2.43 Å, 3 Sn at 2.64–2.86 Å
S ×4 at 0.5000 0.2491 0.4179; neighbours 3 Sn at 2.57–2.67 Å
I ×4 at 0.5000 0.1392 0.7564; neighbours 2 Sb at 3.01 Å, 1 Sn at 3.59 Å
I ×4 at 0.5000 0.4193 0.6441; neighbours 2 Sb at 3.11 Å, 2 Sn at 3.69 Å
I ×4 at 0.0000 0.0377 0.3841; neighbours 4 Sn at 3.10–3.77 Å
Volume 248.2 Å³ per formula unit, formation energy -0.413 eV/atom

---

### Sn2SbS2I3
Space group P1 (No. 1), 16 atoms in the conventional cell
Cell: a = 4.229 Å, b = 7.400 Å, c = 16.549 Å, α = 89.98 °, β = 89.94 °, γ = 73.42 °
Sn ×1 at 0.1557 0.6896 0.9755; neighbours 3 S at 2.64–2.67 Å, 5 I at 3.60–3.77 Å
Sn ×1 at 0.8449 0.3105 0.4755; neighbours 3 S at 2.64–2.67 Å, 5 I at 3.60–3.77 Å
Sn ×1 at 0.8954 0.2078 0.0113; neighbours 3 S at 2.57–2.87 Å, 2 I at 3.10 Å
Sn ×1 at 0.1059 0.7924 0.5110; neighbours 3 S at 2.57–2.87 Å, 2 I at 3.10 Å
Sb ×1 at 0.2213 0.5641 0.2181; neighbours 1 S at 2.43 Å, 4 I at 3.00–3.12 Å
Sb ×1 at 0.7729 0.4359 0.7180; neighbours 1 S at 2.43 Å, 4 I at 2.98–3.14 Å
S ×1 at 0.7094 0.5815 0.5850; neighbours 1 Sb at 2.43 Å, 3 Sn at 2.64–2.87 Å
S ×1 at 0.7504 0.5003 0.9200; neighbours 3 Sn at 2.57–2.67 Å
S ×1 at 0.2910 0.4188 0.0850; neighbours 1 Sb at 2.43 Å, 3 Sn at 2.64–2.87 Å
S ×1 at 0.2507 0.4996 0.4199; neighbours 3 Sn at 2.57–2.67 Å
I ×1 at 0.4187 0.1605 0.6464; neighbours 2 Sb at 3.09–3.14 Å, 2 Sn at 3.69 Å
I ×1 at 0.5821 0.8393 0.1463; neighbours 2 Sb at 3.11 Å, 2 Sn at 3.68 Å
I ×1 at 0.1372 0.7219 0.7582; neighbours 2 Sb at 2.98–3.03 Å, 1 Sn at 3.60 Å
I ×1 at 0.5394 0.9230 0.3856; neighbours 4 Sn at 3.10–3.77 Å
I ×1 at 0.4627 0.0767 0.8859; neighbours 4 Sn at 3.10–3.77 Å
I ×1 at 0.8623 0.2780 0.2582; neighbours 2 Sb at 3.00 Å, 1 Sn at 3.60 Å
Volume 248.2 Å³ per formula unit, formation energy -0.413 eV/atom

---

### Tb3Si2S8I
Space group C2/c (No. 15), 56 atoms in the conventional cell
Cell: a = 15.522 Å, b = 7.607 Å, c = 10.589 Å, β = 98.71 °
Tb ×8 at 0.8002 0.1238 0.8198; neighbours 8 S at 2.83–2.98 Å, 1 I at 3.39 Å
Tb ×4 at 0.5000 0.1099 0.7500; neighbours 8 S at 2.81–3.35 Å, 1 I at 3.11 Å
Si ×8 at 0.8417 0.4626 0.4744; neighbours 4 S at 2.10–2.12 Å
S ×8 at 0.7836 0.9310 0.5864; neighbours 1 Si at 2.12 Å, 3 Tb at 2.85–2.92 Å
S ×8 at 0.8523 0.4015 0.6698; neighbours 1 Si at 2.10 Å, 3 Tb at 2.81–2.93 Å
S ×8 at 0.5664 0.8367 0.5361; neighbours 1 Si at 2.10 Å, 3 Tb at 2.88–3.35 Å
S ×8 at 0.8562 0.7516 0.8543; neighbours 1 Si at 2.10 Å, 3 Tb at 2.85–2.98 Å
I ×4 at 0.5000 0.5191 0.7500; neighbours 3 Tb at 3.11–3.39 Å
Volume 308.9 Å³ per formula unit, formation energy -1.654 eV/atom